# Crystal structures of Sr2MgVO4 (calculated, ±7 meV/atom)

a) I4mm, 160.4 Å³ per formula unit, relative energy 401 meV/atom
   Sr: 5 O at 2.35–2.73 Å
   Sr: 5 O at 2.35–2.73 Å
   Mg: 4 O at 1.93 Å
   V: 4 O at 1.93 Å
   O: 5 Sr at 2.35–2.73 Å
   O: 5 Sr at 2.35–2.73 Å
   O: 2 V at 1.93 Å, 2 Mg at 1.93 Å

b) P4/mmm, 109.3 Å³ per formula unit, relative energy 67 meV/atom
   Sr: 8 O at 2.56–2.72 Å
   Mg: 4 O at 1.98 Å
   V: 4 O at 1.98 Å
   O: 2 Mg at 1.98 Å, 4 Sr at 2.56 Å
   O: 2 V at 1.98 Å, 4 Sr at 2.72 Å

c) Pmm2, 107.1 Å³ per formula unit, relative energy 0 meV/atom
   Sr: 7 O at 2.48–2.64 Å
   Sr: 7 O at 2.46–2.71 Å
   Mg: 5 O at 2.03–2.07 Å
   V: 5 O at 2.00–2.17 Å
   O: 1 V at 2.00 Å, 5 Sr at 2.48–2.64 Å
   O: 1 Mg at 2.03 Å, 5 Sr at 2.46–2.64 Å
   O: 2 V at 2.05 Å, 2 Mg at 2.07 Å, 2 Sr at 2.71 Å
   O: 2 Mg at 2.04 Å, 2 V at 2.17 Å, 2 Sr at 2.58 Å

---

# Crystal structures of Sr2MgWO6 (±6 kJ/mol)

a) I4/m, 121.9 Å³ per formula unit, energy above the lowest 0.0 kJ/mol; a = 5.543 Å, c = 7.937 Å
   Sr (0.000, 0.500, 0.250): 12 O at 2.60–2.99 Å
   Mg (0.500, 0.500, 0.500): 6 O at 2.05 Å
   W (0.500, 0.500, 0.000): 6 O at 1.91 Å
   O (0.500, 0.500, 0.241): 1 W at 1.92 Å, 1 Mg at 2.05 Å, 4 Sr at 2.77 Å
   O (0.276, 0.206, 0.500): 1 W at 1.91 Å, 1 Mg at 2.05 Å, 4 Sr at 2.60–2.99 Å

b) Fm-3m, 122.1 Å³ per formula unit, energy above the lowest 5.3 kJ/mol; a = 7.874 Å
   Sr (0.250, 0.750, 0.750): 12 O at 2.78 Å
   Mg (0.000, 0.000, 0.500): 6 O at 2.03 Å
   W (0.500, 0.500, 0.000): 6 O at 1.91 Å
   O (0.500, 0.758, 0.500): 1 W at 1.91 Å, 1 Mg at 2.03 Å, 4 Sr at 2.78 Å

---

# Crystal structures of Sr2MgZn2Sn2P4O16 (±17 kJ/mol)

A) P1, 361.1 Å³ per formula unit, relative energy 6.1 kJ/mol; a = 5.381 Å, b = 6.663 Å, c = 10.305 Å, α = 94.8 °, β = 96.0 °, γ = 99.0 °
   Sr: 9 O at 2.49–3.14 Å
   Mg: 5 O at 2.01–2.16 Å
   Zn: 2 to 4 O at 1.97–2.35 Å, 1 Zn at 2.40 Å
   Sn: 4 to 5 O at 2.11–2.89 Å
   P: 4 O at 1.51–1.59 Å
   O: 1 P at 1.51–1.59 Å, 0 to 3 Sr at 2.49–3.14 Å, 0 to 1 Mg at 2.01–2.16 Å, 0 to 1 Sn at 2.11–2.89 Å, 0 to 2 Zn at 1.97–2.35 Å
B) P1, 370.4 Å³ per formula unit, relative energy 144.8 kJ/mol; a = 5.674 Å, b = 7.404 Å, c = 9.706 Å, α = 68.5 °, β = 77.5 °, γ = 85.3 °
   Sr: 7 to 8 O at 2.35–2.93 Å
   Mg: 5 O at 1.97–2.11 Å
   Zn: 3 to 4 O at 2.00–2.10 Å, 0 to 1 Sn at 2.64 Å
   Sn: 3 O at 2.22–2.41 Å, 0 to 1 Zn at 2.64 Å
   P: 4 O at 1.50–1.58 Å
   O: 1 P at 1.50–1.58 Å, 0 to 1 Mg at 1.97–2.11 Å, 0 to 2 Sr at 2.35–2.93 Å, 0 to 1 Sn at 2.22–2.41 Å, 0 to 1 Zn at 2.00–2.10 Å
C) P1, 385.6 Å³ per formula unit, relative energy 0.0 kJ/mol; a = 5.666 Å, b = 8.092 Å, c = 9.186 Å, α = 69.4 °, β = 78.0 °, γ = 85.8 °
   Sr: 7 to 8 O at 2.39–3.24 Å
   Mg: 5 O at 1.95–2.16 Å
   Zn: 3 O at 2.02–2.11 Å, 1 Zn at 2.42 Å
   Sn: 3 to 4 O at 2.10–2.42 Å
   P: 4 O at 1.51–1.58 Å
   O: 1 P at 1.51–1.58 Å, 0 to 1 Mg at 1.95–2.16 Å, 0 to 2 Sr at 2.39–3.24 Å, 0 to 1 Zn at 2.02–2.11 Å, 0 to 1 Sn at 2.10–2.42 Å
D) P1, 381.3 Å³ per formula unit, relative energy 131.9 kJ/mol; a = 5.309 Å, b = 8.037 Å, c = 9.764 Å, α = 68.9 °, β = 78.9 °, γ = 84.2 °
   Sr: 8 O at 2.40–3.13 Å
   Mg: 4 O at 1.91–2.07 Å
   Zn: 3 O at 1.93–2.05 Å, 0 to 1 Sn at 2.56 Å
   Sn: 3 to 4 O at 2.10–2.91 Å, 0 to 1 Zn at 2.56 Å
   P: 4 O at 1.49–1.60 Å
   O: 1 P at 1.49–1.60 Å, 0 to 2 Sr at 2.40–3.13 Å, 0 to 1 Zn at 1.93–2.05 Å, 0 to 1 Mg at 1.91–2.07 Å, 0 to 2 Sn at 2.10–2.91 Å
E) P1, 379.2 Å³ per formula unit, relative energy 61.2 kJ/mol; a = 5.765 Å, b = 7.354 Å, c = 9.719 Å, α = 106.3 °, β = 99.7 °, γ = 99.9 °
   Sr: 7 to 10 O at 2.46–3.28 Å
   Mg: 5 O at 1.92–2.29 Å
   Zn: 3 to 4 O at 1.92–2.07 Å, 0 to 1 Sn at 2.58 Å
   Sn: 3 to 5 O at 2.15–2.93 Å, 0 to 1 Zn at 2.58 Å
   P: 4 O at 1.50–1.58 Å
   O: 1 P at 1.50–1.58 Å, 0 to 1 Mg at 1.92–2.29 Å, 0 to 2 Sr at 2.46–3.28 Å, 0 to 2 Zn at 1.92–2.07 Å, 0 to 2 Sn at 2.15–2.93 Å
F) P1, 360.8 Å³ per formula unit, relative energy 27.5 kJ/mol; a = 5.366 Å, b = 7.046 Å, c = 9.962 Å, α = 74.2 °, β = 85.1 °, γ = 86.1 °
   Sr: 10 O at 2.41–3.32 Å
   Mg: 4 O at 1.90–2.03 Å
   Zn: 3 O at 2.02–2.11 Å, 1 Sn at 2.59–2.63 Å
   Sn: 3 to 6 O at 2.09–2.86 Å, 0 to 2 Zn at 2.59–2.63 Å
   P: 4 O at 1.49–1.58 Å
   O: 1 P at 1.49–1.58 Å, 0 to 3 Sr at 2.41–3.32 Å, 0 to 1 Zn at 2.02–2.11 Å, 0 to 2 Sn at 2.09–2.86 Å, 0 to 1 Mg at 1.90–2.03 Å
G) P1, 373.1 Å³ per formula unit, relative energy 35.6 kJ/mol; a = 5.240 Å, b = 7.063 Å, c = 10.666 Å, α = 101.6 °, β = 101.7 °, γ = 97.0 °
   Sr: 9 O at 2.47–3.03 Å
   Mg: 4 O at 1.97–2.20 Å
   Zn: 3 to 4 O at 1.88–2.10 Å, 0 to 1 Sn at 2.61 Å
   Sn: 4 to 5 O at 2.13–2.91 Å, 0 to 1 Zn at 2.61 Å
   P: 4 O at 1.51–1.59 Å
   O: 1 P at 1.51–1.59 Å, 0 to 3 Sr at 2.47–3.03 Å, 0 to 1 Zn at 1.88–2.10 Å, 0 to 2 Sn at 2.13–2.91 Å, 0 to 1 Mg at 1.97–2.20 Å
H) P1, 374.2 Å³ per formula unit, relative energy 94.5 kJ/mol; a = 5.374 Å, b = 8.166 Å, c = 9.481 Å, α = 67.8 °, β = 76.3 °, γ = 84.8 °
   Sr: 8 O at 2.38–2.86 Å
   Mg: 5 O at 1.93–2.05 Å
   Zn: 4 O at 2.01–2.31 Å, 0 to 1 Sn at 2.63 Å
   Sn: 3 O at 2.14–2.87 Å, 0 to 1 Zn at 2.63 Å
   P: 4 O at 1.51–1.58 Å
   O: 1 P at 1.51–1.58 Å, 0 to 2 Sr at 2.38–2.86 Å, 0 to 1 Zn at 2.01–2.31 Å, 0 to 1 Sn at 2.14–2.87 Å, 0 to 1 Mg at 1.93–2.05 Å

---

# Crystal structures of Sr2MgZrVO6 (±7 kJ/mol)

A) P1, 161.3 Å³ per formula unit, relative energy 13.5 kJ/mol; a = 5.462 Å, b = 5.796 Å, c = 6.282 Å, α = 64.9 °, β = 70.8 °, γ = 65.7 °
   Sr: 7 O at 2.39–3.35 Å
   Mg: 5 O at 1.95–2.19 Å
   Zr: 5 O at 1.98–2.11 Å
   V: 4 O at 1.94–2.09 Å
   O: 0 to 1 Zr at 1.98–2.11 Å, 0 to 1 Mg at 1.95–2.19 Å, 2 to 3 Sr at 2.39–3.35 Å, 0 to 1 V at 1.94–2.09 Å

B) Immm, 149.8 Å³ per formula unit, relative energy 139.3 kJ/mol; a = 5.719 Å, b = 5.772 Å, c = 9.076 Å
   Sr: 8 O at 2.66–2.94 Å
   Mg: 4 O at 1.99 Å
   Zr: 6 O at 2.04–2.16 Å
   V: 6 O at 2.02–2.38 Å
   O: 0 to 1 Mg at 1.99 Å, 1 V at 2.02–2.38 Å, 1 Zr at 2.04–2.16 Å, 2 to 4 Sr at 2.66–2.94 Å

C) P1, 155.7 Å³ per formula unit, relative energy 0.0 kJ/mol; a = 5.635 Å, b = 5.694 Å, c = 6.414 Å, α = 91.1 °, β = 114.7 °, γ = 119.6 °
   Sr: 7 to 9 O at 2.33–3.26 Å
   Mg: 5 O at 1.95–2.17 Å
   Zr: 5 O at 1.97–2.14 Å
   V: 4 O at 1.91–2.16 Å
   O: 0 to 1 Mg at 1.95–2.17 Å, 0 to 1 Zr at 1.97–2.14 Å, 2 to 3 Sr at 2.33–3.26 Å, 0 to 1 V at 1.91–2.16 Å

---

# Crystal structures of Sr2Mn2O5 (±6 kJ/mol)

a) Pbam, 112.3 Å³ per formula unit, energy above the lowest 0.0 kJ/mol
   Sr: 10 O at 2.56–2.82 Å
   Mn: 5 O at 1.87–2.05 Å
   O: 2 Mn at 1.94 Å, 4 Sr at 2.66 Å
   O: 2 Mn at 1.87–2.05 Å, 4 Sr at 2.56–2.76 Å
   O: 2 Mn at 1.92 Å, 4 Sr at 2.58–2.82 Å

b) Cmmm, 114.3 Å³ per formula unit, energy above the lowest 55.9 kJ/mol
   Sr: 10 O at 2.66–2.80 Å
   Mn: 4 O at 1.86 Å
   Mn: 6 O at 1.82–2.20 Å
   O: 2 Mn at 1.82 Å, 4 Sr at 2.80 Å
   O: 2 Mn at 1.87–1.98 Å, 4 Sr at 2.73 Å
   O: 2 Mn at 1.86–2.20 Å, 4 Sr at 2.66 Å

c) Ima2, 119.0 Å³ per formula unit, energy above the lowest 34.6 kJ/mol
   Sr: 9 O at 2.44–2.81 Å
   Mn: 4 O at 1.86–1.98 Å
   Mn: 6 O at 1.90–2.33 Å
   O: 2 Mn at 1.89–1.98 Å, 2 Sr at 2.44 Å
   O: 2 Mn at 1.90 Å, 4 Sr at 2.62–2.63 Å
   O: 2 Mn at 1.86–2.33 Å, 4 Sr at 2.66–2.81 Å

d) P4/mmm, 113.6 Å³ per formula unit, energy above the lowest 57.8 kJ/mol
   Sr: 10 O at 2.69–2.79 Å
   Mn: 4 O at 1.87 Å
   Mn: 6 O at 1.82–2.08 Å
   O: 2 Mn at 1.82 Å, 4 Sr at 2.79 Å
   O: 2 Mn at 1.87–2.08 Å, 4 Sr at 2.69 Å

---

# Crystal structures of Sr2MnGaO5

1) Fmmm, 119.2 Å³ per formula unit, energy above the lowest 20.3 kJ/mol
   Sr: 9 O at 2.37–2.95 Å
   Mn: 6 O at 1.91–2.37 Å
   Ga: 4 O at 1.83–1.91 Å
   O: 2 Mn at 1.91 Å, 4 Sr at 2.63–2.65 Å
   O: 2 Mn at 1.93 Å, 4 Sr at 2.62 Å
   O: 2 Ga at 1.91 Å, 2 Sr at 2.37 Å
   O: 1 Ga at 1.83 Å, 1 Mn at 2.37 Å, 4 Sr at 2.59–2.95 Å
2) Ima2, 118.8 Å³ per formula unit, energy above the lowest 0.0 kJ/mol
   Sr: 9 O at 2.44–3.14 Å
   Mn: 6 O at 1.92–2.35 Å
   Ga: 4 O at 1.83–1.88 Å
   O: 2 Ga at 1.87 Å, 2 Sr at 2.44 Å
   O: 1 Ga at 1.83 Å, 1 Mn at 2.35 Å, 4 Sr at 2.49–3.14 Å
   O: 2 Mn at 1.92 Å, 4 Sr at 2.61–2.65 Å